Relaxed crystal structures (calculated, from a machine-learned potential, ±1.5 kcal/mol per atom)

Li2YbTl
Space group Fm-3m (No. 225), 16 atoms in the conventional cell
Cell: a = 6.951 Å
Li ×8 at 0.2500 0.2500 0.7500; neighbours 4 Tl at 3.01 Å, 4 Yb at 3.01 Å
Yb ×4 at 0.0000 0.0000 0.5000; neighbours 8 Li at 3.01 Å, 6 Tl at 3.48 Å
Tl ×4 at 0.0000 0.5000 0.5000; neighbours 8 Li at 3.01 Å, 6 Yb at 3.48 Å
Volume 84.0 Å³ per formula unit, formation energy -25 kcal/mol
Same arrangement of atoms: LaEuAg2, NaHg2In, SmErHg2, CeNdHg2

YZr2Co9
Space group R3m (No. 160), 36 atoms in the conventional cell
Cell: a = 4.859 Å, c = 24.134 Å
Y ×3 at 0.6667 0.3333 0.4737; neighbours 12 Co at 2.82–3.02 Å, 4 Zr at 3.12–3.40 Å
Zr ×3 at 0.3333 0.6667 0.5300; neighbours 12 Co at 2.77–3.12 Å, 3 Y at 3.12 Å, 1 Zr at 3.28 Å
Zr ×3 at 0.3333 0.6667 0.6661; neighbours 18 Co at 2.81–3.13 Å, 1 Zr at 3.28 Å, 1 Y at 3.40 Å
Co ×9 at 0.6640 0.8320 0.4144; neighbours 7 Co at 2.41–2.50 Å, 2 Y at 2.82 Å, 3 Zr at 3.12 Å
Co ×9 at 0.3346 0.1673 0.5849; neighbours 7 Co at 2.40–2.48 Å, 4 Zr at 2.77–3.12 Å, 1 Y at 3.02 Å
Co ×3 at 0.0000 0.0000 0.3337; neighbours 9 Co at 2.41–2.81 Å, 3 Zr at 2.81 Å
Co ×3 at 0.0000 0.0000 0.6655; neighbours 9 Co at 2.40–2.81 Å, 3 Zr at 2.81 Å
Co ×3 at 0.0000 0.0000 0.5000; neighbours 6 Co at 2.48–2.50 Å, 3 Y at 2.88 Å, 3 Zr at 2.90 Å
Volume 164.5 Å³ per formula unit, formation energy -56 kcal/mol

Mg14CoBiO16
Space group Pmmm (No. 47), 32 atoms in the conventional cell
Cell: a = 4.308 Å, b = 8.552 Å, c = 8.584 Å
Mg ×1 at 0.5000 0.5000 0.5000; neighbours 6 O at 2.01–2.15 Å
Mg ×1 at 0.5000 0.5000 0.0000; neighbours 6 O at 1.98–2.15 Å
Mg ×2 at 0.0000 0.0000 0.7300; neighbours 6 O at 1.97–2.32 Å
Mg ×2 at 0.0000 0.5000 0.7459; neighbours 6 O at 2.11–2.18 Å
Mg ×2 at 0.0000 0.2479 0.5000; neighbours 6 O at 2.12–2.16 Å
Mg ×2 at 0.0000 0.2641 0.0000; neighbours 6 O at 2.02–2.26 Å
Mg ×4 at 0.5000 0.2549 0.7379; neighbours 6 O at 2.04–2.25 Å
Co ×1 at 0.5000 0.0000 0.5000; neighbours 6 O at 2.05–2.27 Å
Bi ×1 at 0.5000 0.0000 0.0000; neighbours 6 O at 2.15–2.30 Å
O ×2 at 0.5000 0.2651 0.5000; neighbours 5 Mg at 2.01–2.16 Å, 1 Co at 2.27 Å
O ×2 at 0.5000 0.2691 0.0000; neighbours 5 Mg at 1.98–2.25 Å, 1 Bi at 2.30 Å
O ×4 at 0.0000 0.2488 0.7514; neighbours 6 Mg at 2.14–2.16 Å
O ×1 at 0.0000 0.0000 0.5000; neighbours 4 Mg at 1.97–2.12 Å, 2 Co at 2.15 Å
O ×1 at 0.0000 0.0000 0.0000; neighbours 2 Bi at 2.15 Å, 4 Mg at 2.26–2.32 Å
O ×1 at 0.0000 0.5000 0.5000; neighbours 6 Mg at 2.11–2.16 Å
O ×1 at 0.0000 0.5000 0.0000; neighbours 6 Mg at 2.02–2.18 Å
O ×2 at 0.5000 0.0000 0.7387; neighbours 1 Co at 2.05 Å, 4 Mg at 2.16–2.18 Å, 1 Bi at 2.24 Å
O ×2 at 0.5000 0.5000 0.7496; neighbours 6 Mg at 2.10–2.15 Å
Volume 316.3 Å³ per formula unit, formation energy -1997 kcal/mol

UH24C8N2Cl4O2
Space group P4_2/mnm (No. 136), 82 atoms in the conventional cell
Cell: a = 9.053 Å, c = 11.257 Å
U ×2 at 0.0000 0.0000 0.5000; neighbours 2 O at 1.79 Å, 4 Cl at 2.64–2.68 Å
H ×16 at 0.9763 0.6639 0.1192; neighbours 1 C at 1.09 Å
H ×16 at 0.1087 0.7035 0.2315; neighbours 1 C at 1.09 Å
H ×16 at 0.1509 0.5701 0.1196; neighbours 1 C at 1.09 Å
C ×16 at 0.0641 0.6182 0.1739; neighbours 3 H at 1.09 Å, 1 N at 1.49 Å
N ×4 at 0.0000 0.5000 0.2500; neighbours 4 C at 1.49 Å
Cl ×4 at 0.0000 0.0000 0.2652; neighbours 1 U at 2.64 Å
Cl ×4 at 0.2095 0.7905 0.5000; neighbours 1 U at 2.68 Å
O ×4 at 0.8606 0.8606 0.5000; neighbours 1 U at 1.79 Å
Volume 461.3 Å³ per formula unit, formation energy -534 kcal/mol
Same arrangement of atoms: PuH24C8N2Cl4O2